## Relaxed crystal structures (calculated, ±0.03 eV/atom)

InTaP2SO12
Space group Cc (No. 9), 68 atoms in the conventional cell
Cell: a = 14.561 Å, b = 8.449 Å, c = 9.328 Å, β = 121.50 °
Ta ×4 at 0.4016 0.2588 0.9520; neighbours 6 O at 1.89–2.10 Å
In ×4 at 0.6014 0.7539 0.0498; neighbours 6 O at 2.07–2.18 Å
P ×4 at 0.5003 0.4655 0.7519; neighbours 4 O at 1.49–1.57 Å
P ×4 at 0.1451 0.3920 0.7536; neighbours 4 O at 1.49–1.57 Å
S ×4 at 0.8578 0.4027 0.7481; neighbours 4 O at 1.44–1.48 Å
O ×4 at 0.0835 0.0649 0.8913; neighbours 1 P at 1.49 Å, 1 In at 2.10 Å
O ×4 at 0.9290 0.2927 0.8778; neighbours 1 S at 1.45 Å, 1 In at 2.18 Å
O ×4 at 0.1212 0.4010 0.8910; neighbours 1 P at 1.50 Å, 1 In at 2.07 Å
O ×4 at 0.9186 0.9279 0.1004; neighbours 1 P at 1.57 Å, 1 Ta at 1.91 Å
O ×4 at 0.0517 0.6972 0.0987; neighbours 1 P at 1.57 Å, 1 Ta at 1.95 Å
O ×4 at 0.8688 0.6076 0.0988; neighbours 1 S at 1.48 Å, 1 Ta at 2.10 Å
O ×4 at 0.5438 0.6604 0.1925; neighbours 1 P at 1.49 Å, 1 In at 2.07 Å
O ×4 at 0.6644 0.9485 0.2057; neighbours 1 P at 1.49 Å, 1 In at 2.07 Å
O ×4 at 0.7482 0.6232 0.2038; neighbours 1 S at 1.44 Å, 1 In at 2.16 Å
O ×4 at 0.4286 0.3856 0.8114; neighbours 1 P at 1.57 Å, 1 Ta at 1.89 Å
O ×4 at 0.8879 0.5677 0.8098; neighbours 1 S at 1.48 Å, 1 Ta at 2.03 Å
O ×4 at 0.2481 0.2883 0.8135; neighbours 1 P at 1.57 Å, 1 Ta at 1.93 Å
Volume 244.6 Å³ per formula unit, formation energy -2.319 eV/atom

---

InZrPS2O12
Space group Cc (No. 9), 204 atoms in the conventional cell
Cell: a = 15.024 Å, b = 8.655 Å, c = 23.069 Å, β = 90.10 °
Zr ×4 at 0.0012 0.0014 0.6480; neighbours 6 O at 1.99–2.13 Å
Zr ×4 at 0.1677 0.5072 0.9778; neighbours 6 O at 2.01–2.12 Å
Zr ×4 at 0.3292 0.9834 0.3085; neighbours 6 O at 1.97–2.19 Å
In ×4 at 0.4977 0.4975 0.3554; neighbours 6 O at 2.02–2.16 Å
In ×4 at 0.1712 0.4967 0.6862; neighbours 6 O at 2.02–2.18 Å
In ×4 at 0.3255 0.0061 0.0175; neighbours 6 O at 2.02–2.17 Å
P ×4 at 0.3562 0.6302 0.2544; neighbours 4 O at 1.51–1.55 Å
P ×4 at 0.1715 0.2099 0.5864; neighbours 4 O at 1.50–1.55 Å
P ×4 at 0.1843 0.1502 0.9164; neighbours 4 O at 1.50–1.56 Å
S ×4 at 0.4985 0.2028 0.2480; neighbours 4 O at 1.45–1.48 Å
S ×4 at 0.1430 0.1416 0.2494; neighbours 4 O at 1.45–1.48 Å
S ×4 at 0.0254 0.6345 0.5837; neighbours 4 O at 1.44–1.48 Å
S ×4 at 0.3100 0.6428 0.5827; neighbours 4 O at 1.45–1.48 Å
S ×4 at 0.3343 0.7173 0.9153; neighbours 4 O at 1.45–1.48 Å
S ×4 at 0.4754 0.1475 0.9162; neighbours 4 O at 1.45–1.48 Å
O ×4 at 0.4998 0.3040 0.2980; neighbours 1 S at 1.45 Å, 1 In at 2.14 Å
O ×4 at 0.3923 0.5926 0.3139; neighbours 1 P at 1.51 Å, 1 In at 2.02 Å
O ×4 at 0.0967 0.1132 0.3035; neighbours 1 S at 1.45 Å, 1 In at 2.16 Å
O ×4 at 0.4782 0.7090 0.6948; neighbours 1 S at 1.48 Å, 1 Zr at 2.13 Å
O ×4 at 0.1118 0.9638 0.7032; neighbours 1 S at 1.48 Å, 1 Zr at 2.12 Å
O ×4 at 0.4295 0.3875 0.7083; neighbours 1 P at 1.54 Å, 1 Zr at 2.02 Å
O ×4 at 0.1977 0.3066 0.6381; neighbours 1 P at 1.51 Å, 1 In at 2.02 Å
O ×4 at 0.0553 0.5388 0.6318; neighbours 1 S at 1.46 Å, 1 In at 2.17 Å
O ×4 at 0.2408 0.6506 0.6268; neighbours 1 S at 1.46 Å, 1 In at 2.18 Å
O ×4 at 0.1552 0.6854 0.0329; neighbours 1 P at 1.55 Å, 1 Zr at 2.01 Å
O ×4 at 0.2760 0.4283 0.0291; neighbours 1 S at 1.47 Å, 1 Zr at 2.12 Å
O ×4 at 0.0888 0.3732 0.0348; neighbours 1 S at 1.48 Å, 1 Zr at 2.12 Å
O ×4 at 0.3595 0.8153 0.9640; neighbours 1 S at 1.46 Å, 1 In at 2.13 Å
O ×4 at 0.2165 0.0624 0.9688; neighbours 1 P at 1.51 Å, 1 In at 2.04 Å
O ×4 at 0.4088 0.1446 0.9618; neighbours 1 S at 1.45 Å, 1 In at 2.16 Å
O ×4 at 0.3321 0.1937 0.3612; neighbours 1 S at 1.47 Å, 1 Zr at 2.19 Å
O ×4 at 0.4379 0.9106 0.3612; neighbours 1 S at 1.48 Å, 1 Zr at 2.13 Å
O ×4 at 0.2424 0.8939 0.3630; neighbours 1 P at 1.56 Å, 1 Zr at 1.97 Å
O ×4 at 0.3969 0.4099 0.4121; neighbours 1 S at 1.45 Å, 1 In at 2.14 Å
O ×4 at 0.0105 0.1975 0.4097; neighbours 1 S at 1.45 Å, 1 In at 2.15 Å
O ×4 at 0.0880 0.8841 0.4042; neighbours 1 P at 1.50 Å, 1 In at 2.02 Å
O ×4 at 0.0827 0.1247 0.5979; neighbours 1 P at 1.55 Å, 1 Zr at 1.99 Å
O ×4 at 0.0234 0.7987 0.6020; neighbours 1 S at 1.48 Å, 1 Zr at 2.08 Å
O ×4 at 0.3841 0.5435 0.6025; neighbours 1 S at 1.48 Å, 1 Zr at 2.08 Å
O ×4 at 0.0842 0.3744 0.7433; neighbours 1 S at 1.45 Å, 1 In at 2.14 Å
O ×4 at 0.1299 0.6992 0.7318; neighbours 1 S at 1.45 Å, 1 In at 2.14 Å
O ×4 at 0.2778 0.4720 0.7403; neighbours 1 P at 1.51 Å, 1 In at 2.04 Å
O ×4 at 0.2440 0.6530 0.9251; neighbours 1 S at 1.48 Å, 1 Zr at 2.10 Å
O ×4 at 0.1945 0.3251 0.9267; neighbours 1 P at 1.54 Å, 1 Zr at 2.01 Å
O ×4 at 0.0504 0.5439 0.9315; neighbours 1 S at 1.48 Å, 1 Zr at 2.08 Å
O ×4 at 0.2441 0.9061 0.0760; neighbours 1 P at 1.50 Å, 1 In at 2.02 Å
O ×4 at 0.3449 0.2038 0.0716; neighbours 1 S at 1.45 Å, 1 In at 2.14 Å
O ×4 at 0.4378 0.9132 0.0654; neighbours 1 S at 1.44 Å, 1 In at 2.17 Å
O ×4 at 0.4274 0.0873 0.2551; neighbours 1 S at 1.47 Å, 1 Zr at 2.12 Å
O ×4 at 0.3294 0.8033 0.2559; neighbours 1 P at 1.55 Å, 1 Zr at 1.98 Å
O ×4 at 0.2387 0.1090 0.2577; neighbours 1 S at 1.48 Å, 1 Zr at 2.10 Å
Volume 250.0 Å³ per formula unit, formation energy -2.221 eV/atom